Crystal structures (computed, machine-learned potential, ±0.07 eV per atom)

### NaHfCPO7
Space group P2_1 (No. 4), 22 atoms in the conventional cell
Cell: a = 5.586 Å, b = 6.577 Å, c = 10.442 Å, β = 94.62 °
Na ×2 at 0.7771 0.3661 0.4404; neighbours 4 O at 2.26–2.51 Å
Hf ×2 at 0.2835 0.2774 0.1406; neighbours 6 O at 2.00–2.15 Å
P ×2 at 0.2437 0.7769 0.0593; neighbours 4 O at 1.52–1.53 Å
C ×2 at 0.2142 0.2422 0.3804; neighbours 3 O at 1.24–1.32 Å
O ×2 at 0.8234 0.6977 0.5078; neighbours 1 C at 1.24 Å, 2 Na at 2.30–2.51 Å
O ×2 at 0.4286 0.2572 0.3375; neighbours 1 C at 1.32 Å, 1 Hf at 2.15 Å, 1 Na at 2.26 Å
O ×2 at 0.0413 0.2778 0.2911; neighbours 1 C at 1.31 Å, 1 Hf at 2.15 Å, 1 Na at 2.31 Å
O ×2 at 0.2832 0.9654 0.1420; neighbours 1 P at 1.52 Å, 1 Hf at 2.05 Å
O ×2 at 0.2870 0.5885 0.1423; neighbours 1 P at 1.52 Å, 1 Hf at 2.05 Å
O ×2 at 0.5852 0.2771 0.0481; neighbours 1 P at 1.53 Å, 1 Hf at 2.01 Å
O ×2 at 0.9856 0.7753 0.9973; neighbours 1 P at 1.53 Å, 1 Hf at 2.00 Å
Volume 191.2 Å³ per formula unit, formation energy -28.55 eV per formula unit

### UHfNb2C4
Space group R3m (No. 160), 24 atoms in the conventional cell
Cell: a = 3.237 Å, c = 32.451 Å
Hf ×3 at 0.3333 0.6667 0.0373; neighbours 6 C at 2.30 Å, 3 Nb at 3.21 Å, 6 Hf at 3.24 Å, 3 U at 3.44 Å
U ×3 at 0.0000 0.0000 0.1262; neighbours 6 C at 2.41 Å, 6 U at 3.24 Å, 3 Nb at 3.37 Å, 3 Hf at 3.44 Å
Nb ×3 at 0.6667 0.3333 0.2127; neighbours 6 C at 2.26 Å, 9 Nb at 3.13–3.24 Å, 3 U at 3.37 Å
Nb ×3 at 0.3333 0.6667 0.2901; neighbours 6 C at 2.25 Å, 9 Nb at 3.13–3.24 Å, 3 Hf at 3.21 Å
C ×3 at 0.3333 0.6667 0.1737; neighbours 3 Nb at 2.26 Å, 3 U at 2.42 Å
C ×3 at 0.0000 0.0000 0.2516; neighbours 6 Nb at 2.25 Å
C ×3 at 0.6667 0.3333 0.3293; neighbours 3 Nb at 2.26 Å, 3 Hf at 2.30 Å
C ×3 at 0.6667 0.3333 0.0792; neighbours 3 Hf at 2.31 Å, 3 U at 2.41 Å
Volume 98.2 Å³ per formula unit, formation energy -5.85 eV per formula unit
Same arrangement of atoms: ZrNb2VC4, UHfZr2C4, HfNb2VC4, UHfTa2C4